Crystal structures (computed, from a machine-learned potential, ±5 kJ/mol per atom)

MgCo6O10F2
Space group P2/m (No. 10), 19 atoms in the conventional cell
Cell: a = 4.651 Å, b = 2.816 Å, c = 13.216 Å, β = 93.68 °
Mg ×1 at 0.5000 0.5000 0.0000; neighbours 6 O at 1.90–2.03 Å
Co ×1 at 0.0000 0.0000 0.0000; neighbours 6 O at 1.88–1.98 Å
Co ×2 at 0.9702 0.0000 0.3533; neighbours 4 O at 1.83–1.87 Å, 2 F at 1.94 Å
Co ×2 at 0.4986 0.5000 0.1889; neighbours 5 O at 1.82–2.31 Å, 1 F at 2.10 Å
Co ×1 at 0.5000 0.5000 0.5000; neighbours 6 O at 1.86–1.88 Å
O ×2 at 0.1404 0.5000 0.9235; neighbours 3 Co at 1.88–2.31 Å, 1 Mg at 1.90 Å
O ×2 at 0.1744 0.5000 0.5779; neighbours 3 Co at 1.83–1.88 Å
O ×2 at 0.3445 0.0000 0.7402; neighbours 3 Co at 1.82–1.85 Å
O ×2 at 0.3500 0.0000 0.0942; neighbours 3 Co at 1.98 Å, 2 Mg at 2.03 Å
O ×2 at 0.3283 0.0000 0.4265; neighbours 3 Co at 1.86 Å
F ×2 at 0.1322 0.5000 0.2736; neighbours 3 Co at 1.94–2.10 Å
Volume 172.7 Å³ per formula unit, formation energy -2433 kJ/mol

---

Na5MnHO4
Space group Pnma (No. 62), 88 atoms in the conventional cell
Cell: a = 9.945 Å, b = 10.296 Å, c = 11.840 Å
Na ×8 at 0.9893 0.5878 0.7087; neighbours 4 O at 2.26–2.55 Å
Na ×8 at 0.0725 0.0625 0.9158; neighbours 4 O at 2.32–2.40 Å
Na ×4 at 0.0807 0.7500 0.9378; neighbours 5 O at 2.37–2.56 Å
Na ×4 at 0.1141 0.2500 0.4797; neighbours 5 O at 2.36–2.45 Å
Na ×8 at 0.1229 0.5636 0.4903; neighbours 4 O at 2.30–2.40 Å
Na ×8 at 0.2107 0.5839 0.1531; neighbours 3 O at 2.25–2.30 Å
Mn ×4 at 0.0142 0.2500 0.7099; neighbours 3 O at 1.95 Å
Mn ×4 at 0.2068 0.2500 0.1224; neighbours 3 O at 1.95–1.96 Å
H ×8 at 0.2380 0.6072 0.8058; neighbours 1 O at 0.96 Å
O ×4 at 0.0570 0.7500 0.1366; neighbours 1 Mn at 1.95 Å, 5 Na at 2.30–2.40 Å
O ×8 at 0.0655 0.4055 0.6244; neighbours 1 Mn at 1.96 Å, 5 Na at 2.25–2.39 Å
O ×8 at 0.0928 0.4050 0.1089; neighbours 1 Mn at 1.96 Å, 5 Na at 2.25–2.41 Å
O ×4 at 0.0982 0.7500 0.6096; neighbours 1 Mn at 1.95 Å, 5 Na at 2.31–2.40 Å
O ×8 at 0.2431 0.0810 0.3823; neighbours 1 H at 0.96 Å, 5 Na at 2.30–2.56 Å
Volume 151.5 Å³ per formula unit, formation energy -1652 kJ/mol

---

Mg16Al12S
Space group R3m (No. 160), 87 atoms in the conventional cell
Cell: a = 14.660 Å, c = 9.301 Å
Mg ×9 at 0.8895 0.4448 0.4467; neighbours 6 Al at 2.95–3.11 Å, 4 Mg at 3.03–3.36 Å
Mg ×9 at 0.3990 0.1995 0.8939; neighbours 5 Al at 3.01–3.09 Å, 7 Mg at 3.03–3.14 Å
Mg ×9 at 0.8529 0.4265 0.8520; neighbours 1 S at 2.54 Å, 5 Al at 2.99–3.20 Å, 6 Mg at 3.04–3.32 Å
Mg ×3 at 0.6667 0.3333 0.2517; neighbours 1 S at 2.79 Å, 6 Al at 2.92 Å, 3 Mg at 3.36 Å
Mg ×18 at 0.3619 0.3161 0.6427; neighbours 5 Al at 2.83–3.07 Å, 7 Mg at 3.09–3.32 Å
Al ×9 at 0.0754 0.5377 0.7320; neighbours 3 Al at 2.67–2.75 Å, 7 Mg at 2.94–3.11 Å
Al ×9 at 0.5398 0.2699 0.6228; neighbours 3 Al at 2.67–2.79 Å, 7 Mg at 2.95–3.09 Å
Al ×18 at 0.1905 0.1910 0.8277; neighbours 3 Al at 2.75–2.81 Å, 7 Mg at 2.83–3.20 Å
S ×3 at 0.6667 0.3333 0.9514; neighbours 4 Mg at 2.54–2.79 Å
Volume 577.1 Å³ per formula unit, formation energy -143 kJ/mol

---

Na5Ni9O16
Space group P2/m (No. 10), 30 atoms in the conventional cell
Cell: a = 5.079 Å, b = 11.511 Å, c = 5.373 Å, β = 108.74 °
Na ×2 at 0.0000 0.7424 0.5000; neighbours 6 O at 2.25–2.27 Å
Na ×1 at 0.0000 0.0000 0.5000; neighbours 6 O at 2.24 Å
Na ×2 at 0.5000 0.8646 0.5000; neighbours 6 O at 2.28–2.38 Å
Ni ×2 at 0.0000 0.8734 0.0000; neighbours 6 O at 1.90–1.92 Å
Ni ×2 at 0.0000 0.3784 0.0000; neighbours 6 O at 1.88 Å
Ni ×2 at 0.5000 0.2524 0.0000; neighbours 6 O at 2.00–2.09 Å
Ni ×1 at 0.5000 0.5000 0.0000; neighbours 6 O at 1.89–2.16 Å
Ni ×1 at 0.5000 0.0000 0.0000; neighbours 6 O at 2.02–2.03 Å
Ni ×1 at 0.0000 0.5000 0.5000; neighbours 6 O at 2.12 Å
O ×4 at 0.7530 0.1275 0.2000; neighbours 3 Ni at 1.90–2.02 Å, 3 Na at 2.24–2.36 Å
O ×4 at 0.7535 0.3882 0.1984; neighbours 4 Ni at 1.89–2.13 Å, 1 Na at 2.27 Å
O ×2 at 0.2172 0.0000 0.1958; neighbours 3 Ni at 1.92–2.03 Å, 3 Na at 2.25–2.38 Å
O ×4 at 0.2111 0.7474 0.1902; neighbours 3 Ni at 1.89–2.04 Å, 2 Na at 2.25–2.28 Å
O ×2 at 0.2023 0.5000 0.2105; neighbours 4 Ni at 1.88–2.16 Å
Volume 297.5 Å³ per formula unit, formation energy -3677 kJ/mol